## Relaxed crystal structures (computed, from a machine-learned potential, ±1.2 kcal/mol per atom)

### W2P2O11
Space group Pnnm (No. 58), 30 atoms in the conventional cell
Cell: a = 7.602 Å, b = 7.729 Å, c = 6.323 Å
P ×4 at 0.3833 0.2441 0.0000
W ×4 at 0.1835 0.6609 0.0000
O ×8 at 0.3083 0.1456 0.8081
O ×4 at 0.6663 0.5692 0.0000
O ×4 at 0.9388 0.1573 0.0000
O ×4 at 0.5853 0.2239 0.0000
O ×2 at 0.5000 0.0000 0.5000
Volume 185.8 Å³ per formula unit, formation energy -797 kcal/mol

---

### Ba2Fe2Ti4O13
Space group C2/m (No. 12), 42 atoms in the conventional cell
Cell: a = 15.077 Å, b = 3.884 Å, c = 9.098 Å, β = 98.51 °
Ba ×4 at 0.4498 0.0000 0.2292
Ti ×4 at 0.1674 0.0000 0.4386
Ti ×4 at 0.1219 0.0000 0.0900
Fe ×4 at 0.2582 0.5000 0.2346
O ×4 at 0.1276 0.0000 0.6163
O ×4 at 0.1304 0.5000 0.1137
O ×4 at 0.0699 0.0000 0.3001
O ×4 at 0.2362 0.0000 0.2413
O ×2 at 0.0000 0.0000 0.0000
O ×4 at 0.2996 0.0000 0.5683
O ×4 at 0.3339 0.5000 0.0830
Volume 263.5 Å³ per formula unit, formation energy -1447 kcal/mol

---

### Ho6RhBi2
Space group P-62m (No. 189), 9 atoms in the conventional cell
Cell: a = 8.248 Å, c = 4.072 Å
Ho ×3 at 0.6035 0.0000 0.0000
Ho ×3 at 0.2381 0.0000 0.5000
Bi ×2 at 0.3333 0.6667 0.5000
Rh ×1 at 0.0000 0.0000 0.0000
Volume 239.9 Å³ per formula unit, formation energy -153 kcal/mol
Same arrangement of atoms: Ti6BGe2, Tb6FeBi2, Dy6MnBi2, Er6MnSb2